# Relaxed crystal structures (calculated, ±0.03 eV/atom)

### Na14Mg5Ge3P12O48
Space group P1 (No. 1), 246 atoms in the conventional cell
Cell: a = 8.676 Å, b = 15.029 Å, c = 21.192 Å, α = 90.23 °, β = 90.12 °, γ = 90.01 °
Na: neighbours 6 to 9 O at 2.21–3.04 Å
Mg: neighbours 6 O at 1.90–2.20 Å
Ge: neighbours 6 O at 1.81–2.01 Å
P: neighbours 4 O at 1.48–1.59 Å
O: neighbours 1 P at 1.48–1.59 Å, 0 to 1 Mg at 1.90–2.20 Å, 0 to 3 Na at 2.21–3.04 Å, 0 to 1 Ge at 1.81–2.01 Å
Volume 921.1 Å³ per formula unit, formation energy -2.589 eV/atom

---

### Na3MgGeP3O12
Space group Cc (No. 9), 240 atoms in the conventional cell
Cell: a = 14.917 Å, b = 8.593 Å, c = 21.084 Å, β = 90.55 °
Na ×4 at 0.5127 0.4622 0.5008; neighbours 7 O at 2.27–3.04 Å
Na ×4 at 0.6662 0.0205 0.1736; neighbours 6 O at 2.36–2.45 Å
Na ×4 at 0.8365 0.4976 0.8379; neighbours 6 O at 2.38–2.49 Å
Na ×4 at 0.8147 0.1782 0.7530; neighbours 8 O at 2.28–2.94 Å
Na ×4 at 0.5053 0.1359 0.7544; neighbours 8 O at 2.33–2.90 Å
Na ×4 at 0.8356 0.1875 0.4211; neighbours 8 O at 2.24–2.85 Å
Na ×4 at 0.6769 0.6496 0.4143; neighbours 9 O at 2.25–3.01 Å
Na ×4 at 0.5110 0.1938 0.0765; neighbours 8 O at 2.31–2.95 Å
Na ×4 at 0.8356 0.1384 0.0842; neighbours 8 O at 2.28–3.03 Å
Mg ×4 at 0.9997 0.0008 0.6423; neighbours 6 O at 1.89–2.10 Å
Mg ×4 at 0.6668 0.9972 0.3142; neighbours 6 O at 1.90–2.09 Å
Mg ×4 at 0.8336 0.5014 0.9791; neighbours 6 O at 1.90–2.09 Å
Ge ×4 at 0.5030 0.4998 0.3505; neighbours 6 O at 1.85–1.96 Å
Ge ×4 at 0.6646 0.9915 0.0223; neighbours 6 O at 1.85–1.98 Å
Ge ×4 at 0.8327 0.5002 0.6862; neighbours 6 O at 1.86–1.95 Å
P ×4 at 0.8573 0.8465 0.7480; neighbours 4 O at 1.50–1.59 Å
P ×4 at 0.6475 0.3663 0.7492; neighbours 4 O at 1.47–1.58 Å
P ×4 at 0.9968 0.2880 0.7446; neighbours 4 O at 1.49–1.59 Å
P ×4 at 0.5219 0.8443 0.4156; neighbours 4 O at 1.49–1.59 Å
P ×4 at 0.8181 0.8577 0.4156; neighbours 4 O at 1.50–1.59 Å
P ×4 at 0.6589 0.2849 0.4176; neighbours 4 O at 1.48–1.58 Å
P ×4 at 0.6896 0.3525 0.0782; neighbours 4 O at 1.49–1.58 Å
P ×4 at 0.9819 0.3708 0.0869; neighbours 4 O at 1.48–1.58 Å
P ×4 at 0.8246 0.7931 0.0808; neighbours 4 O at 1.48–1.57 Å
O ×4 at 0.8947 0.9109 0.6877; neighbours 1 P at 1.50 Å, 1 Mg at 2.00 Å, 2 Na at 2.38–2.94 Å
O ×4 at 0.5859 0.4079 0.6968; neighbours 1 P at 1.47 Å, 1 Mg at 1.89 Å, 1 Na at 2.90 Å
O ×4 at 0.5027 0.7130 0.6810; neighbours 1 P at 1.49 Å, 1 Mg at 2.00 Å, 1 Na at 2.35 Å
O ×4 at 0.6106 0.5696 0.3141; neighbours 1 P at 1.58 Å, 1 Ge at 1.88 Å, 1 Na at 2.42 Å
O ×4 at 0.9269 0.1373 0.3050; neighbours 1 P at 1.59 Å, 1 Ge at 1.89 Å, 2 Na at 2.52–2.85 Å
O ×4 at 0.9756 0.8356 0.2971; neighbours 1 P at 1.57 Å, 1 Ge at 1.85 Å, 1 Na at 2.57 Å
O ×4 at 0.5631 0.9024 0.3562; neighbours 1 P at 1.49 Å, 1 Mg at 1.97 Å, 2 Na at 2.33–3.01 Å
O ×4 at 0.7566 0.8607 0.3586; neighbours 1 P at 1.51 Å, 1 Mg at 2.00 Å, 2 Na at 2.42–2.47 Å
O ×4 at 0.6856 0.1684 0.3695; neighbours 1 P at 1.48 Å, 1 Mg at 1.90 Å, 1 Na at 2.48 Å
O ×4 at 0.7709 0.0600 0.9742; neighbours 1 P at 1.59 Å, 1 Ge at 1.98 Å, 2 Na at 2.59 Å
O ×4 at 0.5819 0.1168 0.9757; neighbours 1 P at 1.58 Å, 1 Ge at 1.90 Å, 2 Na at 2.47–2.78 Å
O ×4 at 0.6447 0.8029 0.9825; neighbours 1 P at 1.58 Å, 1 Ge at 1.85 Å, 1 Na at 3.04 Å
O ×4 at 0.7323 0.3939 0.0171; neighbours 1 P at 1.49 Å, 1 Mg at 1.95 Å, 2 Na at 2.34–3.03 Å
O ×4 at 0.9279 0.4428 0.0355; neighbours 1 P at 1.48 Å, 1 Mg at 1.90 Å, 1 Na at 2.63 Å
O ×4 at 0.8209 0.7016 0.0212; neighbours 1 P at 1.48 Å, 1 Mg at 1.95 Å, 1 Na at 2.33 Å
O ×4 at 0.9427 0.5698 0.6519; neighbours 1 P at 1.58 Å, 1 Ge at 1.90 Å, 2 Na at 2.41–2.95 Å
O ×4 at 0.7560 0.6180 0.6354; neighbours 1 P at 1.57 Å, 1 Ge at 1.86 Å, 1 Na at 2.64 Å
O ×4 at 0.8200 0.3101 0.6419; neighbours 1 P at 1.57 Å, 1 Ge at 1.89 Å, 1 Na at 2.60 Å
O ×4 at 0.9844 0.8040 0.5842; neighbours 1 P at 1.50 Å, 1 Mg at 2.10 Å, 2 Na at 2.27 Å
O ×4 at 0.5979 0.5774 0.5838; neighbours 1 P at 1.50 Å, 1 Mg at 2.03 Å, 2 Na at 2.36 Å
O ×4 at 0.9084 0.1052 0.5810; neighbours 1 P at 1.53 Å, 1 Mg at 2.07 Å, 3 Na at 2.31–2.61 Å
O ×4 at 0.5237 0.6598 0.4155; neighbours 1 P at 1.59 Å, 1 Ge at 1.96 Å, 3 Na at 2.29–2.82 Å
O ×4 at 0.9036 0.9588 0.4061; neighbours 1 P at 1.56 Å, 1 Ge at 1.93 Å, 2 Na at 2.24–2.56 Å
O ×4 at 0.5678 0.3693 0.4064; neighbours 1 P at 1.56 Å, 1 Ge at 1.89 Å, 2 Na at 2.30–2.91 Å
O ×4 at 0.6587 0.8101 0.2515; neighbours 1 P at 1.53 Å, 1 Mg at 2.09 Å, 3 Na at 2.33–2.45 Å
O ×4 at 0.7694 0.0748 0.2603; neighbours 1 P at 1.50 Å, 1 Mg at 2.03 Å, 2 Na at 2.28–2.42 Å
O ×4 at 0.5760 0.1089 0.2577; neighbours 1 P at 1.50 Å, 1 Mg at 2.04 Å, 2 Na at 2.35 Å
O ×4 at 0.6800 0.1697 0.0797; neighbours 1 P at 1.58 Å, 1 Ge at 1.96 Å, 3 Na at 2.34–2.53 Å
O ×4 at 0.5774 0.9442 0.0855; neighbours 1 P at 1.56 Å, 1 Ge at 1.91 Å, 2 Na at 2.36 Å
O ×4 at 0.7428 0.9058 0.0842; neighbours 1 P at 1.56 Å, 1 Ge at 1.89 Å, 2 Na at 2.42 Å
O ×4 at 0.8435 0.3086 0.9271; neighbours 1 P at 1.50 Å, 1 Mg at 1.99 Å, 2 Na at 2.49–2.52 Å
O ×4 at 0.9259 0.6043 0.9211; neighbours 1 P at 1.50 Å, 1 Mg at 2.05 Å, 2 Na at 2.24–2.38 Å
O ×4 at 0.7330 0.5932 0.9201; neighbours 1 P at 1.52 Å, 1 Mg at 2.09 Å, 3 Na at 2.25–2.47 Å
O ×4 at 0.8475 0.6662 0.7457; neighbours 1 P at 1.56 Å, 1 Ge at 1.91 Å, 2 Na at 2.37–2.43 Å
O ×4 at 0.7433 0.4376 0.7443; neighbours 1 P at 1.56 Å, 1 Ge at 1.90 Å, 2 Na at 2.46–2.48 Å
O ×4 at 0.9088 0.3912 0.7476; neighbours 1 P at 1.59 Å, 1 Ge at 1.95 Å, 3 Na at 2.31–2.55 Å
Volume 225.2 Å³ per formula unit, formation energy -2.527 eV/atom

# Relaxed crystal structure

### Na10Mg3Ge5P12O48
Space group P1 (No. 1), 234 atoms in the conventional cell
Cell: a = 8.491 Å, b = 14.675 Å, c = 21.152 Å, α = 89.87 °, β = 89.80 °, γ = 89.92 °
Na: neighbours 6 to 9 O at 2.19–3.04 Å
Mg: neighbours 6 O at 1.89–2.13 Å
Ge: neighbours 6 O at 1.80–1.96 Å
P: neighbours 4 O at 1.48–1.59 Å
O: neighbours 1 P at 1.48–1.59 Å, 0 to 1 Ge at 1.80–1.96 Å, 0 to 1 Mg at 1.89–2.13 Å, 0 to 3 Na at 2.19–3.04 Å
Volume 878.6 Å³ per formula unit, formation energy -2.484 eV/atom